## Relaxed crystal structure (calculated, machine-learned potential, ±1.2 kcal/mol per atom)

### LiCd2In
Space group I-4m2 (No. 119), 8 atoms in the conventional cell
Cell: a = 4.386 Å, c = 8.403 Å
Li ×2 at 0.0000 0.0000 0.0000; neighbours 8 Cd at 3.04–3.10 Å, 4 In at 3.04 Å
Cd ×2 at 0.5000 0.5000 0.0000; neighbours 4 In at 3.04 Å, 4 Cd at 3.04 Å, 4 Li at 3.10 Å
Cd ×2 at 0.0000 0.5000 0.2500; neighbours 4 Li at 3.04 Å, 4 Cd at 3.04 Å, 4 In at 3.10 Å
In ×2 at 0.5000 0.0000 0.2500; neighbours 4 Li at 3.04 Å, 8 Cd at 3.04–3.10 Å
Volume 80.8 Å³ per formula unit, formation energy −14 kcal/mol
Same arrangement of atoms: Pd2CuHg, Pd2CuTl, Pd2AgAu, AgAu2Zn